# Crystal structure (calculated, machine-learned potential, ±3 kJ/mol per atom)

### Na3ZnHfP3O12
Space group Cc (No. 9), 240 atoms in the conventional cell
Cell: a = 15.410 Å, b = 8.882 Å, c = 21.944 Å, β = 90.32 °
Na ×4 at 0.5227 0.4587 0.5091
Na ×4 at 0.6731 0.0082 0.1735
Na ×4 at 0.8423 0.5044 0.8416
Na ×4 at 0.8134 0.1755 0.7629
Na ×4 at 0.5064 0.1428 0.7488
Na ×4 at 0.8513 0.1879 0.4361
Na ×4 at 0.6723 0.6392 0.4175
Na ×4 at 0.5100 0.1983 0.0904
Na ×4 at 0.8410 0.1398 0.0820
Hf ×4 at 0.5033 0.4961 0.3513
Hf ×4 at 0.6655 0.9952 0.0176
Hf ×4 at 0.8296 0.4978 0.6862
Zn ×4 at 0.5018 0.4957 0.6509
Zn ×4 at 0.6601 0.0083 0.3149
Zn ×4 at 0.8318 0.4921 0.9838
P ×4 at 0.8517 0.8523 0.7445
P ×4 at 0.6480 0.3522 0.7544
P ×4 at 0.5006 0.7970 0.7442
P ×4 at 0.5166 0.8549 0.4113
P ×4 at 0.8144 0.8537 0.4148
P ×4 at 0.6678 0.2960 0.4126
P ×4 at 0.6828 0.3574 0.0768
P ×4 at 0.9781 0.3554 0.0863
P ×4 at 0.8305 0.7987 0.0825
O ×4 at 0.8892 0.9022 0.6841
O ×4 at 0.5841 0.3982 0.7065
O ×4 at 0.9992 0.2072 0.6861
O ×4 at 0.6145 0.5952 0.3175
O ×4 at 0.9166 0.1080 0.2971
O ×4 at 0.9976 0.8118 0.2995
O ×4 at 0.5499 0.9070 0.3504
O ×4 at 0.7573 0.8912 0.3606
O ×4 at 0.6654 0.2001 0.3569
O ×4 at 0.7753 0.0764 0.9741
O ×4 at 0.5855 0.1141 0.9620
O ×4 at 0.6623 0.8035 0.9709
O ×4 at 0.7168 0.4095 0.0160
O ×4 at 0.9088 0.3725 0.0380
O ×4 at 0.8326 0.6953 0.0280
O ×4 at 0.9438 0.5753 0.6470
O ×4 at 0.7479 0.6011 0.6287
O ×4 at 0.8274 0.2954 0.6419
O ×4 at 0.5005 0.3090 0.5921
O ×4 at 0.5925 0.5839 0.5877
O ×4 at 0.9100 0.0988 0.5808
O ×4 at 0.5075 0.6795 0.4127
O ×4 at 0.9037 0.9332 0.4096
O ×4 at 0.5877 0.4024 0.4160
O ×4 at 0.6605 0.8181 0.2528
O ×4 at 0.7652 0.0725 0.2539
O ×4 at 0.5757 0.0938 0.2463
O ×4 at 0.6796 0.1812 0.0786
O ×4 at 0.5603 0.9509 0.0729
O ×4 at 0.7483 0.9007 0.0831
O ×4 at 0.8235 0.3153 0.9191
O ×4 at 0.9286 0.5806 0.9257
O ×4 at 0.7499 0.6091 0.9150
O ×4 at 0.8461 0.6778 0.7469
O ×4 at 0.7392 0.4240 0.7476
O ×4 at 0.9138 0.3885 0.7499
Volume 250.3 Å³ per formula unit, formation energy -5231 kJ/mol